# MgYX, X = Cu, Ag and Au, space group P-62m (No. 189) (calculated, ±5 kJ/mol per atom)

- MgYCu: a 7.422 Å, c 3.995 Å, volume per formula unit 63.5 Å³, X–Mg distance 2.69 Å, energy of formation -59 kJ/mol
- MgYAg: a 7.619 Å, c 4.125 Å, volume per formula unit 69.1 Å³, X–Mg distance 2.79 Å, energy of formation -77 kJ/mol
- MgYAu: a 7.497 Å, c 4.081 Å, volume per formula unit 66.2 Å³, X–Mg distance 2.75 Å, energy of formation -199 kJ/mol

# Zn2ZTa2O8, Z = Ti, V, Mn, Fe, Co and Ni, space group C2/c (No. 15) (±3 kJ/mol per atom)

compound    a (Å)   b (Å)  c (Å)  β (°)  volume per formula unit (Å³)  Z–O distance (Å)  energy of formation (kJ/mol)
Zn2TiTa2O8  19.145  5.903  5.224  90.3   147.6                         2.12              -3278
Zn2VTa2O8   19.027  5.884  5.217  90.1   146.0                         2.10              -3234
Zn2MnTa2O8  19.259  5.899  5.234  90.2   148.6                         2.16              -3239
Zn2FeTa2O8  19.047  5.879  5.212  90.1   145.9                         2.12              -3092
Zn2CoTa2O8  18.938  5.866  5.205  90.0   144.6                         2.09              -3056
Zn2NiTa2O8  18.821  5.843  5.190  90.2   142.7                         2.06              -3048